Sulfides of Ta (computed, ±3 kJ/mol per atom of the compound)

| compound | S per Ta | formation energy per Ta (kJ/mol) | formation energy per S (kJ/mol) |
| --- | --- | --- | --- |
| Ta6S | 0.17 | -40 | -238 |
| Ta2S | 0.50 | -106 | -212 |
| Ta3S2 | 0.67 | -142 | -213 |
| Ta5S8 | 1.60 | -304 | -190 |
| TaS2 | 2.00 | -342 | -171 |
| TaS3 | 3.00 | -364 | -121 |

Ta6S + 2 S -> 3 Ta2S: -399 ± 30 kJ/mol, or -200 per S
3 Ta2S + S → 2 Ta3S2: -217 ± 30 kJ/mol, or -217 per S
5 Ta3S2 + 14 S -> 3 Ta5S8: -2424 ± 130 kJ/mol, or -173 per S
Ta5S8 + 2 S -> 5 TaS2: -191 ± 50 kJ/mol, or -96 per S
TaS2 + S → TaS3: -21 ± 13 kJ/mol, or -21 per S


Ta3ES6 (P6_322), E = V, Cr, Mn, Fe and Co (±0.7 kcal/mol per atom)

| compound | a (Å) | c (Å) | energy of formation (kcal/mol) |
| --- | --- | --- | --- |
| Ta3VS6 | 5.714 | 12.211 | -305 |
| Ta3CrS6 | 5.706 | 12.152 | -287 |
| Ta3MnS6 | 5.741 | 12.693 | -297 |
| Ta3FeS6 | 5.729 | 12.265 | -269 |
| Ta3CoS6 | 5.730 | 11.923 | -269 |


Crystal structures (±1.2 kcal/mol per atom)

### TaSbO4
Space group P1 (No. 1), 24 atoms in the conventional cell
Cell: a = 3.860 Å, b = 5.425 Å, c = 17.545 Å, α = 85.67 °, β = 88.43 °, γ = 85.84 °
Ta ×1 at 0.2718 0.1196 0.2017; neighbours 6 O at 1.85–2.11 Å
Ta ×1 at 0.7561 0.5895 0.2572; neighbours 6 O at 1.87–2.22 Å
Ta ×1 at 0.7865 0.8618 0.7966; neighbours 6 O at 1.85–2.20 Å
Ta ×1 at 0.1680 0.3648 0.7427; neighbours 7 O at 1.87–2.93 Å
Sb ×1 at 0.6236 0.3072 0.5563; neighbours 3 O at 1.98–2.01 Å
Sb ×1 at 0.2199 0.3218 0.9892; neighbours 4 O at 1.99–2.09 Å
Sb ×1 at 0.6793 0.8040 0.0142; neighbours 4 O at 1.99–2.06 Å
Sb ×1 at 0.2883 0.6879 0.4394; neighbours 3 O at 1.98–2.03 Å
O ×1 at 0.1813 0.5615 0.8256; neighbours 2 Ta at 1.87–2.19 Å
O ×1 at 0.7127 0.2213 0.7550; neighbours 3 Ta at 1.97–2.20 Å
O ×1 at 0.6921 0.8537 0.9009; neighbours 1 Ta at 1.85 Å, 1 Sb at 1.99 Å
O ×1 at 0.6561 0.6583 0.5191; neighbours 2 Sb at 1.98–2.01 Å
O ×1 at 0.0782 0.8763 0.2715; neighbours 2 Ta at 1.91–2.09 Å
O ×1 at 0.6605 0.5859 0.3621; neighbours 1 Ta at 1.87 Å, 1 Sb at 2.03 Å
O ×1 at 0.5901 0.8143 0.1769; neighbours 2 Ta at 1.89–2.06 Å
O ×1 at 0.1905 0.6837 0.0028; neighbours 3 Sb at 1.99–2.06 Å
O ×1 at 0.2388 0.4358 0.2561; neighbours 3 Ta at 1.99–2.22 Å
O ×1 at 0.7503 0.2608 0.2085; neighbours 3 Ta at 2.04–2.11 Å
O ×1 at 0.7094 0.4301 0.0149; neighbours 3 Sb at 2.02–2.09 Å
O ×1 at 0.2603 0.3868 0.6364; neighbours 1 Ta at 1.89 Å, 1 Sb at 2.01 Å
O ×1 at 0.7788 0.6538 0.7168; neighbours 3 Ta at 1.87–2.93 Å
O ×1 at 0.2110 0.1830 0.0979; neighbours 1 Ta at 1.85 Å, 1 Sb at 2.00 Å
O ×1 at 0.2428 0.0014 0.7810; neighbours 3 Ta at 1.97–2.20 Å
O ×1 at 0.2535 0.3366 0.4770; neighbours 2 Sb at 1.98–2.01 Å
Volume 91.3 Å³ per formula unit, formation energy −313 kcal/mol

### Li2GdTl
Space group Fm-3m (No. 225), 16 atoms in the conventional cell
Cell: a = 6.800 Å
Li ×8 at 0.2500 0.7500 0.2500; neighbours 4 Tl at 2.94 Å, 4 Gd at 2.94 Å
Gd ×4 at 0.0000 0.5000 0.5000; neighbours 8 Li at 2.94 Å, 6 Tl at 3.40 Å, 12 Gd at 4.81 Å
Tl ×4 at 0.5000 0.5000 0.5000; neighbours 8 Li at 2.94 Å, 6 Gd at 3.40 Å
Volume 78.6 Å³ per formula unit, formation energy −29 kcal/mol

### Mn6BP
Space group C2 (No. 5), 32 atoms in the conventional cell
Cell: a = 12.339 Å, b = 4.357 Å, c = 8.674 Å, β = 133.14 °
Mn ×4 at 0.9678 0.0066 0.6132; neighbours 2 B at 2.22–2.26 Å, 2 P at 2.30–2.32 Å, 12 Mn at 2.42–3.56 Å
Mn ×4 at 0.1356 0.4837 0.6617; neighbours 2 B at 2.20 Å, 2 P at 2.26–2.30 Å, 12 Mn at 2.50–3.32 Å
Mn ×4 at 0.2829 0.7509 0.5996; neighbours 2 B at 2.15–2.42 Å, 1 P at 2.30 Å, 11 Mn at 2.45–3.21 Å
Mn ×4 at 0.8356 0.7533 0.0552; neighbours 1 B at 2.25 Å, 2 P at 2.26–2.33 Å, 11 Mn at 2.42–3.56 Å
Mn ×4 at 0.3995 0.2628 0.8123; neighbours 1 B at 2.16 Å, 1 P at 2.36 Å, 13 Mn at 2.39–3.54 Å
Mn ×4 at 0.9268 0.2424 0.0412; neighbours 1 B at 2.23 Å, 1 P at 2.34 Å, 13 Mn at 2.35–3.32 Å
B ×4 at 0.9576 0.5110 0.6628; neighbours 9 Mn at 2.15–2.42 Å
P ×4 at 0.2082 0.9893 0.7505; neighbours 9 Mn at 2.26–2.36 Å
Volume 85.1 Å³ per formula unit, formation energy −54 kcal/mol

### N2S3O2
Space group C2/c (No. 15), 28 atoms in the conventional cell
Cell: a = 17.197 Å, b = 3.996 Å, c = 7.470 Å, β = 99.34 °
S ×8 at 0.3482 0.1083 0.1942; neighbours 1 N at 1.45 Å, 1 O at 1.74 Å
S ×4 at 0.5000 0.4329 0.2500; neighbours 2 O at 1.65 Å
N ×8 at 0.1720 0.1680 0.6675; neighbours 1 S at 1.45 Å
O ×8 at 0.4396 0.1682 0.1286; neighbours 2 S at 1.65–1.74 Å
Volume 126.6 Å³ per formula unit, formation energy 44 kcal/mol

### CoFe10N8
Space group C2/m (No. 12), 38 atoms in the conventional cell
Cell: a = 15.988 Å, b = 4.036 Å, c = 5.936 Å, β = 106.34 °
Fe ×4 at 0.1872 0.0000 0.2284; neighbours 3 N at 1.82–1.86 Å, 3 Fe at 2.56–2.64 Å
Fe ×4 at 0.0293 0.0000 0.2468; neighbours 5 N at 1.99–2.27 Å, 1 Fe at 2.56 Å
Fe ×4 at 0.3467 0.0000 0.5150; neighbours 4 N at 2.01–2.03 Å, 1 Co at 2.48 Å, 1 Fe at 2.64 Å
Fe ×4 at 0.4038 0.0000 0.0438; neighbours 5 N at 2.02–2.15 Å
Fe ×4 at 0.2926 0.5000 0.1839; neighbours 5 N at 1.95–2.18 Å, 1 Fe at 2.56 Å
Co ×2 at 0.5000 0.0000 0.5000; neighbours 2 N at 1.81 Å, 2 Fe at 2.48 Å
N ×4 at 0.0950 0.0000 0.9544; neighbours 6 Fe at 1.86–2.27 Å
N ×4 at 0.1453 0.0000 0.4827; neighbours 5 Fe at 1.82–2.02 Å
N ×4 at 0.2936 0.0000 0.1657; neighbours 6 Fe at 1.84–2.14 Å
N ×4 at 0.0363 0.5000 0.2383; neighbours 1 Co at 1.81 Å, 5 Fe at 2.02–2.15 Å
Volume 183.8 Å³ per formula unit, formation energy 87 kcal/mol

### HoNbOs2
Space group Fm-3m (No. 225), 16 atoms in the conventional cell
Cell: a = 6.503 Å
Ho ×4 at 0.0000 0.0000 0.0000; neighbours 8 Os at 2.82 Å, 6 Nb at 3.25 Å, 12 Ho at 4.60 Å
Nb ×4 at 0.0000 0.0000 0.5000; neighbours 8 Os at 2.82 Å, 6 Ho at 3.25 Å
Os ×8 at 0.7500 0.7500 0.7500; neighbours 4 Nb at 2.82 Å, 4 Ho at 2.82 Å, 6 Os at 3.25 Å
Volume 68.8 Å³ per formula unit, formation energy −15 kcal/mol


Crystal structures (±6 kJ/mol per atom)

### Mg2TaSbO6
Space group P2_1 (No. 4), 20 atoms in the conventional cell
Cell: a = 5.465 Å, b = 7.622 Å, c = 5.619 Å, β = 94.97 °
Mg ×2 at 0.0073 0.2061 0.5071; neighbours 6 O at 1.99–2.44 Å
Mg ×2 at 0.5359 0.2053 0.0075; neighbours 6 O at 1.99–2.30 Å
Ta ×2 at 0.5421 0.4843 0.5065; neighbours 6 O at 1.86–2.34 Å
Sb ×2 at 0.9932 0.4770 0.0442; neighbours 3 O at 1.98–2.12 Å
O ×2 at 0.2578 0.5915 0.2964; neighbours 1 Ta at 2.04 Å, 2 Mg at 2.09–2.30 Å, 1 Sb at 2.12 Å
O ×2 at 0.5259 0.9538 0.1777; neighbours 1 Ta at 1.86 Å, 2 Mg at 2.14–2.17 Å
O ×2 at 0.7469 0.6190 0.2071; neighbours 2 Mg at 1.99–2.11 Å, 1 Sb at 2.01 Å, 1 Ta at 2.34 Å
O ×2 at 0.1300 0.7548 0.8269; neighbours 1 Sb at 1.98 Å, 2 Mg at 1.99–2.01 Å
O ×2 at 0.1193 0.9481 0.4242; neighbours 1 Ta at 1.88 Å, 2 Mg at 2.02–2.12 Å
O ×2 at 0.4166 0.2602 0.3823; neighbours 2 Ta at 1.95–2.20 Å, 2 Mg at 2.30–2.44 Å
Volume 116.6 Å³ per formula unit, formation energy -2492 kJ/mol

### HfW4Al
Space group F-43m (No. 216), 24 atoms in the conventional cell
Cell: a = 7.481 Å
Hf ×4 at 0.5000 0.5000 0.5000; neighbours 12 W at 3.10 Å, 4 Al at 3.24 Å
Al ×4 at 0.2500 0.2500 0.2500; neighbours 12 W at 3.10 Å, 4 Hf at 3.24 Å
W ×16 at 0.1245 0.3755 0.6245; neighbours 6 W at 2.63–2.66 Å, 3 Al at 3.10 Å, 3 Hf at 3.10 Å
Volume 104.7 Å³ per formula unit, formation energy 103 kJ/mol
Same arrangement of atoms: ZrNi4Sn, GdNi4Au, ErCu4Ag, ScNi4Cd

### ThCu2Al
Space group Fm-3m (No. 225), 16 atoms in the conventional cell
Cell: a = 6.633 Å
Th ×4 at 0.5000 0.0000 0.0000; neighbours 8 Cu at 2.87 Å, 6 Al at 3.32 Å, 12 Th at 4.69 Å
Al ×4 at 0.0000 0.0000 0.0000; neighbours 8 Cu at 2.87 Å, 6 Th at 3.32 Å
Cu ×8 at 0.2500 0.7500 0.7500; neighbours 4 Al at 2.87 Å, 4 Th at 2.87 Å
Volume 72.9 Å³ per formula unit, formation energy -113 kJ/mol
Same arrangement of atoms: PrAgAu2, MgGdAu2, YbSmPd2, NdZn2Cd

### Tm3Os4Al12
Space group P6_3/mmc (No. 194), 38 atoms in the conventional cell
Cell: a = 8.740 Å, c = 9.462 Å
Tm ×6 at 0.3876 0.1938 0.7500; neighbours 11 Al at 2.93–3.19 Å, 6 Os at 3.33–3.77 Å, 2 Tm at 3.66 Å
Al ×4 at 0.6667 0.3333 0.5185; neighbours 3 Os at 2.53 Å, 6 Al at 2.72–3.00 Å, 3 Tm at 3.04 Å
Al ×12 at 0.3263 0.1632 0.0753; neighbours 3 Os at 2.57–2.65 Å, 6 Al at 2.72–2.97 Å, 3 Tm at 3.11–3.19 Å
Al ×6 at 0.1223 0.5612 0.7500; neighbours 2 Os at 2.54 Å, 8 Al at 2.77–3.00 Å, 2 Tm at 3.01 Å
Al ×2 at 0.0000 0.0000 0.7500; neighbours 2 Os at 2.37 Å, 3 Tm at 2.93 Å, 6 Al at 2.97 Å
Os ×6 at 0.0000 0.5000 0.5000; neighbours 8 Al at 2.53–2.65 Å, 4 Tm at 3.33 Å
Os ×2 at 0.0000 0.0000 0.5000; neighbours 8 Al at 2.37–2.57 Å, 6 Tm at 3.77 Å
Volume 313.0 Å³ per formula unit, formation energy -1088 kJ/mol
Same arrangement of atoms: Dy3Ru4Al12, Tb3Ru4Al12, Tm3Ru4Al12, Pr3Ru4Al12


Polymorphs of Ta5Sb4 (±6 kJ/mol)

1) I4/m, 185.0 Å³ per formula unit, energy above the lowest 0.0 kJ/mol
   Ta: 5 Sb at 2.77–2.83 Å, 8 Ta at 2.93–3.56 Å
   Ta: 10 Ta at 2.93–3.56 Å, 4 Sb at 3.06 Å
   Sb: 6 Ta at 2.77–3.06 Å
2) I4/m, 176.9 Å³ per formula unit, energy above the lowest 233.1 kJ/mol
   Ta: 5 Sb at 2.84–3.05 Å, 8 Ta at 2.89–3.55 Å
   Ta: 8 Sb at 2.85 Å, 6 Ta at 3.40–3.55 Å
   Sb: 7 Ta at 2.84–3.05 Å, 4 Sb at 3.21–3.24 Å


Crystal structures (±0.05 eV/atom)

TiTaSbO6
Space group P-1 (No. 2), 18 atoms in the conventional cell
Cell: a = 4.824 Å, b = 5.464 Å, c = 8.575 Å, α = 90.99 °, β = 106.22 °, γ = 90.33 °
Ta ×2; neighbours 6 O at 1.84–2.17 Å
Ti ×2; neighbours 6 O at 1.76–2.18 Å
Sb ×2; neighbours 4 O at 1.99–2.24 Å
O ×2; neighbours 1 Ti at 1.76 Å, 1 Ta at 2.04 Å
O ×2; neighbours 1 Ta at 1.84 Å, 1 Ti at 1.97 Å
O ×2; neighbours 1 Ti at 1.98 Å, 2 Ta at 1.98–2.17 Å
O ×2; neighbours 1 Ta at 1.93 Å, 2 Ti at 1.98–2.18 Å
O ×2; neighbours 1 Ti at 1.98 Å, 2 Sb at 1.99–2.17 Å
O ×2; neighbours 1 Ta at 2.00 Å, 2 Sb at 2.01–2.24 Å
Volume 108.5 Å³ per formula unit, formation energy −2.722 eV/atom

CsMg6YO8
Space group P1 (No. 1), 16 atoms in the conventional cell
Cell: a = 4.009 Å, b = 4.140 Å, c = 13.172 Å, α = 91.04 °, β = 92.50 °, γ = 90.01 °
Cs ×1; neighbours 6 O at 2.72–4.05 Å
Y ×1; neighbours 5 O at 2.14–2.67 Å
Mg ×1; neighbours 6 O at 2.00–2.31 Å
Mg ×1; neighbours 6 O at 1.99–2.36 Å
Mg ×1; neighbours 5 O at 1.97–2.08 Å
Mg ×1; neighbours 5 O at 2.01–2.08 Å
Mg ×1; neighbours 5 O at 2.02–2.09 Å
Mg ×1; neighbours 5 O at 2.01–2.09 Å
O ×1; neighbours 5 Mg at 2.02–2.31 Å, 1 Y at 2.67 Å
O ×1; neighbours 5 Mg at 2.01–2.26 Å, 2 Cs at 3.80–4.05 Å
O ×1; neighbours 5 Mg at 1.99–2.07 Å
O ×1; neighbours 5 Mg at 2.01–2.36 Å, 1 Cs at 3.33 Å
O ×1; neighbours 1 Mg at 1.97 Å, 2 Y at 2.14 Å, 1 Cs at 3.57 Å
O ×1; neighbours 5 Mg at 2.01–2.07 Å
O ×1; neighbours 2 Y at 2.22–2.28 Å, 2 Cs at 2.72 Å
O ×1; neighbours 6 Mg at 2.00–2.09 Å
Volume 218.3 Å³ per formula unit, formation energy −2.899 eV/atom

MgCd2Mo2Te2O12
Space group P-4 (No. 81), 19 atoms in the conventional cell
Cell: a = 5.242 Å, c = 10.074 Å
Mg ×1; neighbours 4 O at 1.95 Å
Cd ×1; neighbours 8 O at 2.24–2.60 Å
Cd ×1; neighbours 4 O at 2.20 Å
Te ×2; neighbours 4 O at 1.89–2.09 Å
Mo ×2; neighbours 4 O at 1.81–1.88 Å
O ×4; neighbours 1 Mo at 1.81 Å, 1 Mg at 1.95 Å
O ×4; neighbours 1 Mo at 1.88 Å, 1 Te at 2.09 Å, 1 Cd at 2.60 Å
O ×4; neighbours 1 Te at 1.89 Å, 2 Cd at 2.20–2.24 Å
Volume 276.8 Å³ per formula unit, formation energy −1.645 eV/atom

CrN2
Space group C2 (No. 5), 18 atoms in the conventional cell
Cell: a = 7.897 Å, b = 4.041 Å, c = 4.499 Å, β = 93.23 °
Cr ×4; neighbours 6 N at 2.00–2.07 Å, 2 Cr at 2.56 Å
Cr ×2; neighbours 6 N at 2.02–2.09 Å
N ×4; neighbours 1 N at 1.34 Å, 3 Cr at 2.01–2.09 Å
N ×4; neighbours 1 N at 1.34 Å, 3 Cr at 2.00–2.07 Å
N ×4; neighbours 1 N at 1.34 Å, 3 Cr at 2.02–2.06 Å
Volume 23.9 Å³ per formula unit, formation energy 0.240 eV/atom


Polymorphs of TaSbO4 (±4 kJ/mol)

a) Pnna, 80.6 Å³ per formula unit, energy above the lowest 0.0 kJ/mol; a = 5.537 Å, b = 11.800 Å, c = 4.936 Å
   Ta: 6 O at 1.88–2.04 Å
   Sb: 4 O at 2.01–2.22 Å
   O: 0 to 2 Sb at 2.01–2.22 Å, 1 to 2 Ta at 1.88–2.04 Å
b) P1, 91.3 Å³ per formula unit, energy above the lowest 105.2 kJ/mol; a = 3.860 Å, b = 5.425 Å, c = 17.545 Å, α = 85.7 °, β = 88.4 °, γ = 85.8 °
   Ta: 6 to 7 O at 1.85–2.93 Å
   Sb: 3 to 4 O at 1.98–2.09 Å
   O: 0 to 3 Ta at 1.85–2.93 Å, 0 to 3 Sb at 1.98–2.09 Å
c) P2_1/c, 90.9 Å³ per formula unit, energy above the lowest 91.3 kJ/mol; a = 5.963 Å, b = 9.858 Å, c = 8.099 Å, β = 130.2 °
   Ta: 6 O at 1.89–2.18 Å
   Sb: 3 O at 1.99–2.13 Å
   O: 1 to 2 Ta at 1.89–2.18 Å, 0 to 1 Sb at 1.99–2.13 Å


Coordination of Ta by Se alone, 152 crystal sites

neighbours,share
6,72%
8,12%
4,9%
7,5%
5,3%


Selenides of Ta (±0.03 eV per atom of the compound)

compound,Se per Ta,formation energy per Ta (eV),formation energy per Se (eV)
Ta2Se,0.50,−0.84,−1.69
Ta2Se3,1.50,−2.26,−1.51
TaSe2,2.00,−2.84,−1.42
TaSe3,3.00,−3.07,−1.02

Ta2Se3 + Se -> 2 TaSe2: −1.15 ± 0.2 eV, or −1.15 per Se


Polymorphs of TaSe3 (±7 meV/atom)

1) P2_1/m, 85.4 Å³ per formula unit, energy above the lowest 0 meV/atom
   Ta: 8 Se at 2.60–2.80 Å
   Se: 2 to 4 Ta at 2.60–2.80 Å, 0 to 2 Se at 2.57–2.63 Å
2) P2_1/m, 84.8 Å³ per formula unit, energy above the lowest 6 meV/atom
   Ta: 8 Se at 2.62–2.95 Å
   Se: 2 to 4 Ta at 2.62–2.95 Å, 0 to 2 Se at 2.37–2.69 Å